# Crystal structures (calculated, machine-learned potential, ±5 kJ/mol per atom)

ZrCrSi2
Space group Pbam (No. 55), 48 atoms in the conventional cell
Cell: a = 9.114 Å, b = 9.785 Å, c = 7.978 Å
Zr ×4 at 0.8312 0.3199 0.0000; neighbours 7 Si at 2.73–2.82 Å, 6 Cr at 3.05–3.11 Å, 4 Zr at 3.31 Å
Zr ×8 at 0.1716 0.9528 0.2477; neighbours 8 Si at 2.75–2.89 Å, 4 Cr at 3.00–3.04 Å, 5 Zr at 3.26–4.03 Å
Cr ×8 at 0.9204 0.7482 0.2487; neighbours 6 Si at 2.39–2.52 Å, 1 Cr at 2.53 Å, 5 Zr at 3.00–3.11 Å
Cr ×4 at 0.5000 0.0000 0.7542; neighbours 6 Si at 2.48–2.51 Å, 2 Cr at 2.53 Å, 4 Zr at 3.03–3.05 Å
Si ×4 at 0.6139 0.1012 0.5000; neighbours 4 Cr at 2.48 Å, 2 Zr at 2.86 Å
Si ×4 at 0.6269 0.1031 0.0000; neighbours 4 Cr at 2.48 Å, 5 Zr at 2.75–2.82 Å
Si ×4 at 0.5412 0.3761 0.5000; neighbours 2 Cr at 2.39 Å, 1 Si at 2.54 Å, 4 Zr at 2.88–2.89 Å
Si ×4 at 0.5386 0.3811 0.0000; neighbours 2 Cr at 2.40 Å, 1 Si at 2.43 Å, 6 Zr at 2.73–2.84 Å
Si ×8 at 0.1705 0.6816 0.3511; neighbours 1 Si at 2.38 Å, 3 Cr at 2.51 Å, 3 Zr at 2.78–2.80 Å
Volume 59.3 Å³ per formula unit, formation energy -240 kJ/mol

Sm3Cr
Space group Immm (No. 71), 8 atoms in the conventional cell
Cell: a = 3.683 Å, b = 5.395 Å, c = 11.131 Å
Sm ×4 at 0.5000 0.0000 0.7845; neighbours 4 Cr at 3.02–4.16 Å, 11 Sm at 3.36–4.80 Å
Sm ×2 at 0.0000 0.0000 0.5000; neighbours 4 Cr at 3.27 Å, 10 Sm at 3.61–3.68 Å
Cr ×2 at 0.0000 0.0000 0.0000; neighbours 12 Sm at 3.02–4.16 Å
Volume 110.6 Å³ per formula unit, formation energy 80 kJ/mol

Sr3Cr
Space group Pm-3m (No. 221), 4 atoms in the conventional cell
Cell: a = 5.515 Å
Sr ×3 at 0.5000 0.0000 0.0000; neighbours 4 Cr at 3.90 Å, 8 Sr at 3.90 Å
Cr ×1 at 0.5000 0.5000 0.5000; neighbours 12 Sr at 3.90 Å
Volume 167.8 Å³ per formula unit, formation energy 178 kJ/mol
Same arrangement of atoms: Sm3Er, Nd3Sm, PtAg3, Pt3Cd

TaCr2
Space group P6_3/mmc (No. 194), 12 atoms in the conventional cell
Cell: a = 4.912 Å, c = 8.040 Å
Ta ×4 at 0.3333 0.6667 0.4395; neighbours 12 Cr at 2.86–2.89 Å, 4 Ta at 3.00–3.05 Å
Cr ×6 at 0.1702 0.3403 0.7500; neighbours 6 Cr at 2.40–2.51 Å, 6 Ta at 2.86–2.89 Å
Cr ×2 at 0.0000 0.0000 0.0000; neighbours 6 Cr at 2.48 Å, 6 Ta at 2.88 Å
Volume 42.0 Å³ per formula unit, formation energy -28 kJ/mol
Same arrangement of atoms: WRe2, EuFe2, HoFe2, NbNi2

Ta4CrTe4
Space group Pbam (No. 55), 36 atoms in the conventional cell
Cell: a = 10.495 Å, b = 18.320 Å, c = 4.815 Å
Ta ×4 at 0.5681 0.8780 0.0000; neighbours 2 Cr at 2.64 Å, 4 Te at 2.83–2.90 Å, 6 Ta at 3.00–3.34 Å
Ta ×4 at 0.7145 0.0385 0.0000; neighbours 2 Cr at 2.65 Å, 4 Te at 2.83–2.90 Å, 6 Ta at 3.01–3.34 Å
Ta ×4 at 0.6993 0.9405 0.5000; neighbours 2 Cr at 2.65 Å, 4 Te at 2.84–2.90 Å, 6 Ta at 3.00–3.33 Å
Ta ×4 at 0.3966 0.8864 0.5000; neighbours 2 Cr at 2.64 Å, 4 Te at 2.83–2.89 Å, 6 Ta at 3.01–3.33 Å
Cr ×4 at 0.5000 0.0000 0.7500; neighbours 2 Cr at 2.41 Å, 8 Ta at 2.64 Å
Te ×4 at 0.8604 0.0659 0.5000; neighbours 4 Ta at 2.84–2.90 Å
Te ×4 at 0.3273 0.8089 0.0000; neighbours 4 Ta at 2.83–2.89 Å
Te ×4 at 0.8371 0.9001 0.0000; neighbours 4 Ta at 2.84–2.90 Å
Te ×4 at 0.6119 0.7936 0.5000; neighbours 4 Ta at 2.83–2.90 Å
Volume 231.4 Å³ per formula unit, formation energy -343 kJ/mol

Ta2CrW
Space group Pm (No. 6), 4 atoms in the conventional cell
Cell: a = 2.793 Å, b = 4.447 Å, c = 5.219 Å, β = 100.60 °
Ta ×1 at 0.3881 0.0000 0.2434; neighbours 4 W at 2.70–3.27 Å, 4 Cr at 2.71–3.17 Å, 6 Ta at 2.78–3.15 Å
Ta ×1 at 0.1167 0.5000 0.5043; neighbours 4 Cr at 2.71–3.23 Å, 4 W at 2.74–3.16 Å, 6 Ta at 2.78–3.15 Å
Cr ×1 at 0.6310 0.5000 0.9979; neighbours 4 W at 2.70–3.18 Å, 8 Ta at 2.71–3.23 Å, 2 Cr at 2.79 Å
W ×1 at 0.8642 0.0000 0.7543; neighbours 8 Ta at 2.70–3.27 Å, 4 Cr at 2.70–3.18 Å, 2 W at 2.79 Å
Volume 63.7 Å³ per formula unit, formation energy 19 kJ/mol

# Crystal structures (±0.05 eV/atom)

TiCrTc2
Space group P4/mmm (No. 123), 4 atoms in the conventional cell
Cell: a = 4.284 Å, c = 3.025 Å
Ti ×1 at 0.5000 0.5000 0.0000; neighbours 8 Tc at 2.62 Å, 2 Ti at 3.02 Å, 4 Cr at 3.03 Å
Cr ×1 at 0.0000 0.0000 0.0000; neighbours 8 Tc at 2.62 Å, 2 Cr at 3.02 Å, 4 Ti at 3.03 Å
Tc ×2 at 0.5000 0.0000 0.5000; neighbours 4 Ti at 2.62 Å, 4 Cr at 2.62 Å, 6 Tc at 3.02 Å
Volume 55.5 Å³ per formula unit, formation energy -0.263 eV/atom

CrTe3
Space group P2_1/c (No. 14), 32 atoms in the conventional cell
Cell: a = 7.796 Å, b = 11.370 Å, c = 11.541 Å, β = 118.79 °
Cr ×4 at 0.4971 0.0001 0.8273; neighbours 6 Te at 2.70–2.73 Å
Cr ×4 at 0.4788 0.2805 0.9933; neighbours 6 Te at 2.71–2.73 Å
Te ×4 at 0.2751 0.9063 0.9279; neighbours 3 Cr at 2.71–2.73 Å
Te ×4 at 0.2328 0.3237 0.2581; neighbours 2 Cr at 2.70–2.73 Å, 1 Te at 2.80 Å
Te ×4 at 0.2331 0.1725 0.0664; neighbours 2 Cr at 2.70–2.73 Å, 1 Te at 2.80 Å
Te ×4 at 0.2903 0.6190 0.0972; neighbours 2 Cr at 2.71–2.73 Å, 1 Te at 2.80 Å
Te ×4 at 0.1959 0.4475 0.9010; neighbours 1 Cr at 2.71 Å, 2 Te at 2.80 Å
Te ×4 at 0.2931 0.6176 0.7665; neighbours 2 Cr at 2.71–2.73 Å, 1 Te at 2.80 Å
Volume 112.1 Å³ per formula unit, formation energy -0.230 eV/atom

Cr5Te6
Space group P-1 (No. 2), 22 atoms in the conventional cell
Cell: a = 7.439 Å, b = 7.999 Å, c = 9.286 Å, α = 89.76 °, β = 77.52 °, γ = 73.78 °
Cr ×2 at 0.6580 0.5748 0.8248; neighbours 6 Te at 2.70–2.88 Å, 1 Cr at 3.23 Å
Cr ×2 at 0.9817 0.2484 0.5011; neighbours 6 Te at 2.71–2.83 Å, 1 Cr at 3.23 Å
Cr ×2 at 0.3217 0.9043 0.1771; neighbours 6 Te at 2.73–2.88 Å, 2 Cr at 3.11–3.13 Å
Cr ×1 at 0.0000 0.5000 0.0000; neighbours 6 Te at 2.79–2.81 Å, 2 Cr at 3.23 Å
Cr ×2 at 0.3359 0.1678 0.6642; neighbours 6 Te at 2.75–2.83 Å, 2 Cr at 3.13–3.23 Å
Cr ×1 at 0.0000 0.0000 0.0000; neighbours 6 Te at 2.78–2.85 Å, 2 Cr at 3.11 Å
Te ×2 at 0.7221 0.3220 0.0284; neighbours 5 Cr at 2.75–2.79 Å
Te ×2 at 0.0646 0.9851 0.6930; neighbours 5 Cr at 2.74–2.78 Å
Te ×2 at 0.3975 0.6477 0.3684; neighbours 4 Cr at 2.70–2.75 Å
Te ×2 at 0.7149 0.8195 0.0242; neighbours 6 Cr at 2.80–2.88 Å
Te ×2 at 0.0479 0.4847 0.6911; neighbours 5 Cr at 2.77–2.81 Å
Te ×2 at 0.3764 0.1519 0.3604; neighbours 5 Cr at 2.77–2.83 Å
Volume 258.6 Å³ per formula unit, formation energy -0.304 eV/atom

CrTe
Space group P6_3/mmc (No. 194), 4 atoms in the conventional cell
Cell: a = 4.062 Å, c = 6.341 Å
Cr ×2 at 0.0000 0.0000 0.0000; neighbours 6 Te at 2.83 Å, 2 Cr at 3.17 Å
Te ×2 at 0.6667 0.3333 0.2500; neighbours 6 Cr at 2.83 Å
Volume 45.3 Å³ per formula unit, formation energy -0.222 eV/atom